## Relaxed crystal structures (computed, from a machine-learned potential, ±0.05 eV/atom)

### LiFe4B4O12
Space group P1 (No. 1), 42 atoms in the conventional cell
Cell: a = 5.176 Å, b = 8.921 Å, c = 11.127 Å, α = 66.59 °, β = 77.04 °, γ = 89.87 °
Li ×1 at 0.5221 0.1870 0.6656; neighbours 4 O at 1.90–2.07 Å
Li ×1 at 0.7699 0.4204 0.1472; neighbours 4 O at 1.90–2.14 Å
Fe ×1 at 0.2732 0.5995 0.1281; neighbours 5 O at 1.92–2.11 Å
Fe ×1 at 0.2196 0.8939 0.8820; neighbours 5 O at 1.87–2.15 Å
Fe ×1 at 0.4603 0.4783 0.3809; neighbours 5 O at 1.89–2.07 Å
Fe ×1 at 0.0354 0.0169 0.6233; neighbours 5 O at 1.88–2.00 Å
Fe ×1 at 0.9805 0.9735 0.3731; neighbours 5 O at 1.81–2.05 Å
Fe ×1 at 0.5132 0.5379 0.6322; neighbours 5 O at 1.88–2.14 Å
Fe ×1 at 0.7684 0.0918 0.1273; neighbours 5 O at 1.83–2.02 Å
Fe ×1 at 0.7202 0.3983 0.8729; neighbours 5 O at 1.85–2.17 Å
B ×1 at 0.0195 0.3449 0.6309; neighbours 3 O at 1.37–1.39 Å
B ×1 at 0.7644 0.7652 0.1280; neighbours 3 O at 1.34–1.39 Å
B ×1 at 0.5199 0.8692 0.6252; neighbours 3 O at 1.32–1.41 Å
B ×1 at 0.2626 0.2662 0.1280; neighbours 3 O at 1.34–1.40 Å
B ×1 at 0.4839 0.1445 0.3690; neighbours 3 O at 1.35–1.39 Å
B ×1 at 0.7340 0.7266 0.8780; neighbours 3 O at 1.34–1.39 Å
B ×1 at 0.9672 0.6382 0.3809; neighbours 3 O at 1.34–1.39 Å
B ×1 at 0.2196 0.2337 0.8783; neighbours 3 O at 1.35–1.39 Å
O ×1 at 0.0340 0.7775 0.0713; neighbours 1 B at 1.38 Å, 2 Fe at 1.95–2.00 Å
O ×1 at 0.1267 0.5359 0.3370; neighbours 1 B at 1.39 Å, 2 Fe at 1.91–2.11 Å
O ×1 at 0.3296 0.1072 0.8548; neighbours 1 B at 1.35 Å, 1 Fe at 1.87 Å, 1 Li at 1.95 Å
O ×1 at 0.8993 0.2098 0.6294; neighbours 1 B at 1.37 Å, 1 Fe at 1.88 Å, 1 Li at 1.90 Å
O ×1 at 0.2959 0.3772 0.5875; neighbours 1 B at 1.39 Å, 1 Li at 2.07 Å, 2 Fe at 2.07–2.10 Å
O ×1 at 0.6254 0.6109 0.1771; neighbours 1 B at 1.39 Å, 1 Li at 1.97 Å, 2 Fe at 2.03–2.07 Å
O ×1 at 0.1401 0.3991 0.1279; neighbours 1 B at 1.34 Å, 1 Li at 1.90 Å, 1 Fe at 1.92 Å
O ×1 at 0.3859 0.9843 0.6676; neighbours 1 B at 1.41 Å, 1 Li at 1.93 Å, 2 Fe at 1.98–2.15 Å
O ×1 at 0.9062 0.8704 0.8183; neighbours 1 B at 1.39 Å, 2 Fe at 1.95–1.99 Å
O ×1 at 0.2172 0.0898 0.4279; neighbours 1 B at 1.38 Å, 2 Fe at 1.95–2.00 Å
O ×1 at 0.5833 0.2934 0.3507; neighbours 1 B at 1.35 Å, 1 Fe at 1.89 Å, 1 Li at 2.08 Å
O ×1 at 0.4686 0.7372 0.9250; neighbours 1 B at 1.37 Å, 2 Fe at 1.89–2.10 Å
O ×1 at 0.5411 0.2742 0.0882; neighbours 1 B at 1.40 Å, 2 Fe at 1.97–2.17 Å, 1 Li at 2.14 Å
O ×1 at 0.7922 0.9099 0.5691; neighbours 1 B at 1.39 Å, 2 Fe at 1.91–2.02 Å
O ×1 at 0.1175 0.1152 0.1702; neighbours 1 B at 1.39 Å, 2 Fe at 2.00–2.05 Å
O ×1 at 0.6433 0.0418 0.3258; neighbours 1 B at 1.39 Å, 2 Fe at 1.96–2.02 Å
O ×1 at 0.8269 0.5803 0.8959; neighbours 1 B at 1.34 Å, 1 Fe at 1.85 Å
O ×1 at 0.3739 0.3775 0.8412; neighbours 1 B at 1.37 Å, 2 Fe at 1.93–2.14 Å
O ×1 at 0.6969 0.5929 0.4312; neighbours 1 B at 1.38 Å, 2 Fe at 1.90–2.08 Å
O ×1 at 0.0783 0.7781 0.3742; neighbours 1 B at 1.34 Å, 1 Fe at 1.81 Å
O ×1 at 0.3904 0.7339 0.6386; neighbours 1 B at 1.32 Å, 1 Fe at 1.88 Å
O ×1 at 0.6431 0.8961 0.1335; neighbours 1 B at 1.34 Å, 1 Fe at 1.83 Å
O ×1 at 0.8663 0.4462 0.6778; neighbours 1 B at 1.38 Å, 2 Fe at 2.00–2.08 Å
O ×1 at 0.9481 0.2232 0.9333; neighbours 1 B at 1.39 Å, 2 Fe at 1.95–2.00 Å
Volume 228.7 Å³ per formula unit, formation energy -2.140 eV/atom

### Sr2Al6O11
Space group Pnnm (No. 58), 76 atoms in the conventional cell
Cell: a = 4.865 Å, b = 21.835 Å, c = 8.374 Å
Sr ×4 at 0.9622 0.1543 0.0000; neighbours 10 O at 2.57–3.11 Å
Sr ×4 at 0.3822 0.3613 0.0000; neighbours 9 O at 2.48–3.26 Å
Al ×8 at 0.5085 0.9255 0.1790; neighbours 4 O at 1.73–1.79 Å
Al ×8 at 0.6188 0.7860 0.2945; neighbours 4 O at 1.73–1.76 Å
Al ×4 at 0.0000 0.0000 0.6670; neighbours 6 O at 1.89–1.92 Å
Al ×2 at 0.0000 0.0000 0.0000; neighbours 6 O at 1.88–2.00 Å
Al ×2 at 0.5000 0.0000 0.5000; neighbours 6 O at 1.88–1.90 Å
O ×8 at 0.4756 0.7154 0.2370; neighbours 2 Al at 1.76 Å, 2 Sr at 2.59–2.69 Å
O ×8 at 0.1498 0.0489 0.8369; neighbours 3 Al at 1.76–1.92 Å, 1 Sr at 2.83 Å
O ×4 at 0.6708 0.4549 0.0000; neighbours 3 Al at 1.88–1.90 Å, 1 Sr at 2.48 Å
O ×8 at 0.1774 0.4518 0.1582; neighbours 3 Al at 1.73–1.90 Å, 1 Sr at 2.58 Å
O ×8 at 0.9960 0.6539 0.3196; neighbours 2 Al at 1.73 Å, 3 Sr at 2.69–3.26 Å
O ×4 at 0.8267 0.5555 0.5000; neighbours 3 Al at 1.79–2.00 Å, 1 Sr at 2.57 Å
O ×4 at 0.5611 0.7967 0.5000; neighbours 2 Al at 1.76 Å, 3 Sr at 2.58–3.11 Å
Volume 222.4 Å³ per formula unit, formation energy -3.491 eV/atom

### K2NaCd
Space group I4/mmm (No. 139), 8 atoms in the conventional cell
Cell: a = 6.222 Å, c = 8.892 Å
K ×4 at 0.5000 0.0000 0.2500; neighbours 4 Na at 3.82 Å, 4 Cd at 3.82 Å, 6 K at 4.40–4.45 Å
Na ×2 at 0.5000 0.5000 0.5000; neighbours 8 K at 3.82 Å
Cd ×2 at 0.0000 0.0000 0.5000; neighbours 8 K at 3.82 Å
Volume 172.1 Å³ per formula unit, formation energy 0.063 eV/atom

### PtH8O6
Space group P1 (No. 1), 30 atoms in the conventional cell
Cell: a = 5.517 Å, b = 5.536 Å, c = 7.290 Å, α = 87.29 °, β = 88.40 °, γ = 83.23 °
H ×1 at 0.0309 0.9740 0.4616; neighbours 1 O at 1.01 Å
H ×1 at 0.1644 0.8452 0.2718; neighbours 1 O at 1.05 Å
H ×1 at 0.0721 0.9432 0.0235; neighbours 1 O at 0.98 Å
H ×1 at 0.8726 0.1823 0.6977; neighbours 1 O at 0.99 Å
H ×1 at 0.8454 0.2383 0.0103; neighbours 1 O at 0.97 Å
H ×1 at 0.5398 0.5449 0.4849; neighbours 1 O at 1.02 Å
H ×1 at 0.4588 0.4399 0.9953; neighbours 1 O at 0.98 Å
H ×1 at 0.3736 0.2342 0.5742; neighbours 1 O at 0.97 Å
H ×1 at 0.7796 0.6053 0.0935; neighbours 1 O at 0.99 Å
H ×1 at 0.1231 0.4059 0.1764; neighbours 1 O at 0.98 Å
H ×1 at 0.5248 0.1469 0.3036; neighbours 1 O at 0.97 Å
H ×1 at 0.6321 0.8010 0.3838; neighbours 1 O at 1.05 Å
H ×1 at 0.1666 0.4748 0.8362; neighbours 1 O at 1.01 Å
H ×1 at 0.9000 0.6288 0.8407; neighbours 1 O at 1.03 Å
H ×1 at 0.5212 0.8473 0.6577; neighbours 1 O at 0.99 Å
H ×1 at 0.2584 0.8645 0.7435; neighbours 1 O at 0.98 Å
Pt ×1 at 0.0087 0.5085 0.4923; neighbours 6 O at 1.94–2.07 Å
Pt ×1 at 0.5148 0.9884 0.9973; neighbours 6 O at 1.95–2.06 Å
O ×1 at 0.1364 0.8271 0.4152; neighbours 2 H at 1.01–1.05 Å, 1 Pt at 2.02 Å
O ×1 at 0.2142 0.8479 0.0806; neighbours 1 H at 0.98 Å, 1 Pt at 1.98 Å
O ×1 at 0.8886 0.1957 0.5626; neighbours 1 H at 0.99 Å, 1 Pt at 1.97 Å
O ×1 at 0.8288 0.1166 0.9217; neighbours 1 H at 0.97 Å, 1 Pt at 2.00 Å
O ×1 at 0.6584 0.6723 0.4939; neighbours 2 H at 1.02–1.05 Å, 1 Pt at 2.04 Å
O ×1 at 0.3367 0.3248 0.9929; neighbours 1 H at 0.98 Å, 1 Pt at 2.00 Å
O ×1 at 0.3513 0.3631 0.4791; neighbours 1 H at 0.97 Å, 1 Pt at 1.97 Å
O ×1 at 0.6866 0.6521 0.9809; neighbours 1 H at 0.99 Å, 1 Pt at 1.99 Å
O ×1 at 0.9631 0.4296 0.2396; neighbours 1 H at 0.98 Å, 1 Pt at 1.94 Å
O ×1 at 0.6157 0.0048 0.2498; neighbours 1 H at 0.97 Å, 1 Pt at 1.95 Å
O ×1 at 0.0563 0.5977 0.7604; neighbours 2 H at 1.01–1.03 Å, 1 Pt at 2.07 Å
O ×1 at 0.4034 0.9520 0.7333; neighbours 2 H at 0.98 Å, 1 Pt at 2.06 Å
Volume 110.4 Å³ per formula unit, formation energy -0.957 eV/atom

### LiAlH8C16O8F36
Space group I-4 (No. 82), 140 atoms in the conventional cell
Cell: a = 13.215 Å, c = 9.105 Å
Li ×2 at 0.5000 0.0000 0.2500; neighbours 4 O at 1.92 Å
Al ×2 at 0.0000 0.0000 0.0000; neighbours 4 O at 1.73 Å
H ×8 at 0.5976 0.1233 0.0724; neighbours 1 O at 0.96 Å
H ×8 at 0.4998 0.1749 0.1233; neighbours 1 O at 0.96 Å
C ×8 at 0.4346 0.6734 0.6787; neighbours 1 O at 1.35 Å, 3 C at 1.56 Å
C ×8 at 0.5170 0.6676 0.8005; neighbours 3 F at 1.33 Å, 1 C at 1.56 Å
C ×8 at 0.3293 0.6889 0.7532; neighbours 3 F at 1.33 Å, 1 C at 1.56 Å
C ×8 at 0.4565 0.7660 0.5773; neighbours 3 F at 1.32 Å, 1 C at 1.56 Å
O ×8 at 0.4307 0.5867 0.6015; neighbours 1 C at 1.35 Å, 1 Al at 1.73 Å
O ×8 at 0.5416 0.1165 0.1389; neighbours 2 H at 0.96 Å, 1 Li at 1.92 Å
F ×8 at 0.5402 0.7583 0.8559; neighbours 1 C at 1.34 Å
F ×8 at 0.6011 0.6269 0.7473; neighbours 1 C at 1.33 Å
F ×8 at 0.4851 0.6099 0.9104; neighbours 1 C at 1.33 Å
F ×8 at 0.3329 0.7553 0.8633; neighbours 1 C at 1.33 Å
F ×8 at 0.7956 0.1015 0.3075; neighbours 1 C at 1.33 Å
F ×8 at 0.7614 0.2215 0.1565; neighbours 1 C at 1.33 Å
F ×8 at 0.4339 0.8535 0.6420; neighbours 1 C at 1.33 Å
F ×8 at 0.4041 0.7597 0.4537; neighbours 1 C at 1.32 Å
F ×8 at 0.5547 0.7692 0.5413; neighbours 1 C at 1.34 Å
Volume 795.1 Å³ per formula unit, formation energy -1.618 eV/atom

### Mg6AlCrO8
Space group Amm2 (No. 38), 32 atoms in the conventional cell
Cell: a = 8.572 Å, b = 5.971 Å, c = 5.974 Å
Mg ×2 at 0.5000 0.5000 0.9940; neighbours 6 O at 2.10–2.13 Å
Mg ×2 at 0.0000 0.5000 0.9999; neighbours 6 O at 2.11–2.16 Å
Mg ×8 at 0.2471 0.7485 0.7497; neighbours 6 O at 2.11–2.18 Å
Al ×2 at 0.5000 0.5000 0.4720; neighbours 6 O at 1.80–2.31 Å
Cr ×2 at 0.0000 0.5000 0.4983; neighbours 6 O at 2.11–2.50 Å
O ×4 at 0.2917 0.5000 0.5055; neighbours 1 Al at 1.80 Å, 4 Mg at 2.12–2.18 Å, 1 Cr at 2.50 Å
O ×4 at 0.2525 0.5000 0.0005; neighbours 6 Mg at 2.11–2.16 Å
O ×4 at 0.5000 0.2604 0.2588; neighbours 2 Al at 1.92–2.31 Å, 4 Mg at 2.10–2.17 Å
O ×4 at 0.0000 0.7488 0.7493; neighbours 4 Mg at 2.11 Å, 2 Cr at 2.11 Å
Volume 152.9 Å³ per formula unit, formation energy -2.768 eV/atom

### Zn3P2
Space group Ia-3 (No. 206), 80 atoms in the conventional cell
Cell: a = 11.387 Å
Zn ×48 at 0.1301 0.8938 0.1418; neighbours 4 P at 2.36–2.67 Å, 2 Zn at 3.03 Å
P ×8 at 0.2500 0.7500 0.2500; neighbours 6 Zn at 2.46 Å
P ×24 at 0.2500 0.4892 0.0000; neighbours 6 Zn at 2.36–2.67 Å
Volume 92.3 Å³ per formula unit, formation energy -0.240 eV/atom

### MnCoP2
Space group Pmc2_1 (No. 26), 8 atoms in the conventional cell
Cell: a = 3.073 Å, b = 5.759 Å, c = 5.179 Å
Mn ×2 at 0.0000 0.4441 0.5025; neighbours 6 P at 2.22–2.35 Å, 4 Mn at 2.67–3.07 Å, 2 Co at 2.77 Å
Co ×2 at 0.5000 0.0433 0.5021; neighbours 6 P at 2.23–2.38 Å, 4 Co at 2.64–3.07 Å, 2 Mn at 2.77 Å
P ×2 at 0.5000 0.6819 0.3085; neighbours 2 Co at 2.24–2.31 Å, 4 Mn at 2.29–2.32 Å
P ×2 at 0.0000 0.8174 0.6870; neighbours 2 Mn at 2.22–2.35 Å, 4 Co at 2.23–2.38 Å
Volume 45.8 Å³ per formula unit, formation energy -0.592 eV/atom

## Li3FeB2O6 polymorphs (±8 kJ/mol)

1) P-1, 127.6 Å³ per formula unit, energy above the lowest 127.3 kJ/mol
   Li: 4 O at 1.85–2.32 Å
   Fe: 5 O at 1.87–2.12 Å
   B: 3 O at 1.33–1.43 Å
   O: 1 B at 1.33–1.43 Å, 0 to 2 Fe at 1.87–2.12 Å, 1 to 3 Li at 1.85–2.32 Å
2) P2_1/c, 105.3 Å³ per formula unit, energy above the lowest 55.0 kJ/mol
   Li: 4 to 5 O at 1.92–2.25 Å
   Fe: 6 O at 1.97–2.08 Å
   B: 3 O at 1.34–1.40 Å
   O: 1 B at 1.34–1.40 Å, 1 to 3 Li at 1.92–2.25 Å, 0 to 2 Fe at 1.97–2.08 Å
3) P2_1/c, 107.6 Å³ per formula unit, energy above the lowest 0.0 kJ/mol
   Li: 4 to 5 O at 1.89–2.47 Å
   Fe: 5 O at 1.89–2.03 Å
   B: 3 O at 1.36–1.39 Å
   O: 1 B at 1.36–1.39 Å, 2 to 4 Li at 1.89–2.47 Å, 0 to 1 Fe at 1.89–2.03 Å
4) P2_1/c, 109.2 Å³ per formula unit, energy above the lowest 69.7 kJ/mol
   Li: 3 to 5 O at 1.86–2.39 Å
   Fe: 5 O at 1.89–2.05 Å
   B: 3 O at 1.36–1.40 Å
   O: 1 B at 1.36–1.40 Å, 1 to 3 Li at 1.86–2.39 Å, 0 to 1 Fe at 1.89–2.05 Å
5) P-1, 116.7 Å³ per formula unit, energy above the lowest 24.8 kJ/mol
   Li: 4 O at 1.89–2.16 Å
   Fe: 4 O at 1.84–1.92 Å
   B: 3 O at 1.34–1.41 Å
   O: 1 B at 1.34–1.41 Å, 0 to 1 Fe at 1.84–1.92 Å, 1 to 3 Li at 1.89–2.16 Å